Lowest-energy products of mixtures of solids, 0 K (computed)

Nb2O5 + Bi: no products of lower energy found
K2O + Rh: no products of lower energy found
SiI4 + MnI2: no products of lower energy found
GaBr3 + Sm = Ga + SmBr3   -455 ± 10 kJ/mol
NbF5 + RhF3: no products of lower energy found
3 Ag2S + 2 Gd = 6 Ag + Gd2S3   -1066 ± 40 kJ/mol
3 SnI2 + 2 Pm = 3 Sn + 2 PmI3   -752 ± 20 kJ/mol
2 SbCl5 + 5 Sr = 2 Sb + 5 SrCl2   -3249 ± 30 kJ/mol

---

Nb2O5 + Tl2O → 2 TlNbO3
Formation energies (kcal/mol): Nb2O5 -458.6; Tl2O -38.8; TlNbO3 -260.0.
ΔE = 2×(-260.0) − 1×(-458.6) − 1×(-38.8) ≈ -23 ± 4 kcal/mol

3 Eu2S3 + 2 ThS2 → 2 Eu3S4 + Th2S5
Formation energies (kcal/mol): Eu2S3 -232.0; ThS2 -159.5; Eu3S4 -350.6; Th2S5 -324.4.
ΔE = 2×(-350.6) + 1×(-324.4) − 3×(-232.0) − 2×(-159.5) ≈ -11 ± 11 kcal/mol

Cr2Te3 + SrTe: no products of lower energy found

2 NaF + TcF4 → Na2TcF6
Formation energies (kcal/mol): NaF -137.7; TcF4 -234.5; Na2TcF6 -552.8.
ΔE = 1×(-552.8) − 2×(-137.7) − 1×(-234.5) ≈ -43 ± 1.5 kcal/mol

Rh2Se3 + PbSe: no products of lower energy found

DyBr3 + Ac → Dy + AcBr3
Formation energies (kcal/mol): DyBr3 -188; Ac 0; Dy 0; AcBr3 -220.
ΔE = 1×(0) + 1×(-220) − 1×(-188) − 1×(0) = -32 ± 2 kcal/mol

---

Crystal structures (±0.03 eV per atom)

### LiNb2P3O12
Space group P2_1/c (No. 14), 72 atoms in the conventional cell
Cell: a = 8.596 Å, b = 8.836 Å, c = 14.767 Å, β = 124.84 °
Li ×4 at 0.4810 0.7751 0.6743; neighbours 4 O at 1.93–2.05 Å
Nb ×4 at 0.8724 0.9658 0.6220; neighbours 6 O at 1.95–2.09 Å
Nb ×4 at 0.3558 0.4539 0.6160; neighbours 6 O at 1.92–2.10 Å
P ×4 at 0.5323 0.3929 0.1425; neighbours 4 O at 1.51–1.54 Å
P ×4 at 0.7451 0.8824 0.1463; neighbours 4 O at 1.51–1.55 Å
P ×4 at 0.0455 0.7513 0.5098; neighbours 4 O at 1.50–1.56 Å
O ×4 at 0.4343 0.4803 0.7765; neighbours 1 P at 1.54 Å, 1 Li at 1.93 Å, 1 Nb at 2.07 Å
O ×4 at 0.9827 0.3079 0.9034; neighbours 1 P at 1.52 Å, 1 Nb at 2.04 Å
O ×4 at 0.9224 0.9762 0.2280; neighbours 1 P at 1.54 Å, 1 Nb at 1.95 Å
O ×4 at 0.9703 0.1265 0.5661; neighbours 1 P at 1.50 Å, 1 Nb at 2.05 Å
O ×4 at 0.6941 0.1181 0.6299; neighbours 1 P at 1.51 Å, 1 Nb at 2.09 Å
O ×4 at 0.2377 0.8279 0.0685; neighbours 1 P at 1.53 Å, 1 Li at 1.98 Å, 1 Nb at 2.10 Å
O ×4 at 0.4942 0.7435 0.3138; neighbours 1 P at 1.54 Å, 1 Li at 2.00 Å, 1 Nb at 2.06 Å
O ×4 at 0.8865 0.8669 0.9366; neighbours 1 P at 1.56 Å, 1 Nb at 1.92 Å
O ×4 at 0.6537 0.5694 0.9675; neighbours 1 P at 1.53 Å, 1 Nb at 1.98 Å
O ×4 at 0.6782 0.9205 0.0299; neighbours 1 P at 1.51 Å, 1 Nb at 2.02 Å
O ×4 at 0.7769 0.7868 0.6693; neighbours 1 P at 1.52 Å, 1 Nb at 2.08 Å
O ×4 at 0.5909 0.9250 0.1647; neighbours 1 P at 1.55 Å, 1 Nb at 2.02 Å, 1 Li at 2.05 Å
Volume 230.2 Å³ per formula unit, formation energy -46.95 eV per formula unit

---

### Mg6CrNbO8
Space group P4/mmm (No. 123), 16 atoms in the conventional cell
Cell: a = 4.323 Å, c = 8.470 Å
Mg ×1 at 0.0000 0.0000 0.0000; neighbours 6 O at 2.11–2.16 Å
Mg ×1 at 0.0000 0.0000 0.5000; neighbours 6 O at 2.13–2.16 Å
Mg ×4 at 0.0000 0.5000 0.7444; neighbours 6 O at 2.07–2.16 Å
Nb ×1 at 0.5000 0.5000 0.0000; neighbours 6 O at 2.16–2.21 Å
Cr ×1 at 0.5000 0.5000 0.5000; neighbours 6 O at 2.03–2.16 Å
O ×2 at 0.5000 0.5000 0.7392; neighbours 1 Cr at 2.03 Å, 4 Mg at 2.16 Å, 1 Nb at 2.21 Å
O ×2 at 0.0000 0.0000 0.7509; neighbours 6 Mg at 2.11–2.16 Å
O ×2 at 0.0000 0.5000 0.0000; neighbours 2 Nb at 2.16 Å, 4 Mg at 2.16 Å
O ×2 at 0.0000 0.5000 0.5000; neighbours 4 Mg at 2.07–2.16 Å, 2 Cr at 2.16 Å
Volume 158.3 Å³ per formula unit, formation energy -41.44 eV per formula unit
Same arrangement of atoms: CaMg6MnO8, CaMg6FeO8, Mg6NiFeO8, Mg6CuTiO8

---

Solid-state reactions, energies at 0 K

2 Nb2O5 + 5 BaO → Ba5Nb4O15   -9.30 ± 0.4 eV
2 PtO2 + Tl2O3 → Tl2Pt2O7   -1.57 ± 0.18 eV
As2O5 + Ta2O5 → 2 TaAsO5   -0.72 ± 0.2 eV
2 CsI + SnI4 → Cs2SnI6   -0.37 ± 0.07 eV
SnO2 + 2 N2O5 → SnN4O12   -0.05 ± 0.6 eV
HfO2 + TiO2 → HfTiO4   0.20 ± 0.1 eV

---

Lowest-energy products of mixtures of solids, 0 K

Nb2O5 + Sb2O5: no products of lower energy found

LuCl3 + TcCl4: no products of lower energy found

PuTe2 + 2 Ca = Pu + 2 CaTe
Formation energies (kJ/mol): PuTe2 -371.1; Ca 0.0; Pu 0.0; CaTe -365.5.
ΔE = 1×(0.0) + 2×(-365.5) − 1×(-371.1) − 2×(0.0) ≈ -360 ± 18 kJ/mol

Tb2O3 + Os: no products of lower energy found

3 HfTe2 + 4 Dy = 3 Hf + 2 Dy2Te3
Formation energies (kJ/mol): HfTe2 -286.6; Dy 0.0; Hf 0.0; Dy2Te3 -797.5.
ΔE = 3×(0.0) + 2×(-797.5) − 3×(-286.6) − 4×(0.0) ≈ -735 ± 50 kJ/mol

GeSe + 2 Cs = Ge + Cs2Se
Formation energies (kJ/mol): GeSe -47; Cs 0; Ge 0; Cs2Se -374.
ΔE = 1×(0) + 1×(-374) − 1×(-47) − 2×(0) = -327 ± 15 kJ/mol

3 PCl5 + 5 Pm = 3 P + 5 PmCl3
Formation energies (kJ/mol): PCl5 -437; Pm 0; P 0; PmCl3 -970.
ΔE = 3×(0) + 5×(-970) − 3×(-437) − 5×(0) = -3539 ± 40 kJ/mol

6 AsCl5 + 15 Pd = 4 AsCl3 + 2 Pd3As + 9 PdCl2
Formation energies (kJ/mol): AsCl5 -342.1; Pd 0.0; AsCl3 -325.9; Pd3As -163.1; PdCl2 -180.3.
ΔE = 4×(-325.9) + 2×(-163.1) + 9×(-180.3) − 6×(-342.1) − 15×(0.0) ≈ -1200 ± 80 kJ/mol

Gd2O3 + Cu: no products of lower energy found

ReSe2 + La2Se3: no products of lower energy found

---

Crystal structures (±0.03 eV/atom)

### NbO2
Space group I4_1/a (No. 88), 48 atoms in the conventional cell, origin choice 2
Cell: a = 9.650 Å, c = 5.970 Å
Nb ×16 at 0.4881 0.9909 0.2775; neighbours 6 O at 1.91–2.16 Å, 1 Nb at 2.67 Å
O ×16 at 0.6103 0.8863 0.4907; neighbours 3 Nb at 2.01–2.05 Å
O ×16 at 0.3987 0.0988 0.9946; neighbours 3 Nb at 1.91–2.16 Å
Volume 34.7 Å³ per formula unit, formation energy -2.750 eV/atom

---

### Nb2O3
Space group C2/m (No. 12), 20 atoms in the conventional cell
Cell: a = 11.526 Å, b = 2.870 Å, c = 7.433 Å, β = 112.60 °
Nb ×4 at 0.6635 0.5000 0.3484; neighbours 6 O at 2.04–2.22 Å, 4 Nb at 2.77–2.87 Å
Nb ×4 at 0.8390 0.5000 0.1405; neighbours 6 O at 2.04–2.20 Å, 4 Nb at 2.71–2.87 Å
O ×4 at 0.6370 0.5000 0.0519; neighbours 4 Nb at 2.11–2.16 Å
O ×4 at 0.6913 0.5000 0.6566; neighbours 5 Nb at 2.19–2.22 Å
O ×4 at 0.9713 0.5000 0.7027; neighbours 3 Nb at 2.04 Å
Volume 56.7 Å³ per formula unit, formation energy -2.427 eV/atom

---

### NbO2
Space group I-4 (No. 82), 96 atoms in the conventional cell
Cell: a = 15.662 Å, c = 5.957 Å
Nb ×8 at 0.7931 0.9388 0.2430; neighbours 5 O at 1.91–2.26 Å, 1 Nb at 2.85 Å
Nb ×8 at 0.1194 0.2516 0.8606; neighbours 6 O at 1.93–2.05 Å
Nb ×8 at 0.0503 0.2099 0.3787; neighbours 6 O at 1.91–2.32 Å, 1 Nb at 2.85 Å
Nb ×8 at 0.7330 0.8646 0.6816; neighbours 5 O at 1.79–2.09 Å
O ×8 at 0.2964 0.9685 0.3344; neighbours 3 Nb at 1.93–2.20 Å
O ×8 at 0.0301 0.6971 0.2469; neighbours 2 Nb at 1.79–2.08 Å
O ×8 at 0.8026 0.8475 0.9500; neighbours 3 Nb at 1.95–2.26 Å
O ×8 at 0.9016 0.0941 0.6815; neighbours 2 Nb at 1.91 Å
O ×8 at 0.9742 0.8103 0.9988; neighbours 3 Nb at 1.94–2.32 Å
O ×8 at 0.7098 0.1340 0.8145; neighbours 3 Nb at 1.94–2.15 Å
O ×8 at 0.2955 0.1494 0.3414; neighbours 3 Nb at 2.04–2.09 Å
O ×8 at 0.1650 0.2099 0.5741; neighbours 3 Nb at 1.96–2.14 Å
Volume 45.7 Å³ per formula unit, formation energy -2.429 eV/atom

---

### NbO2
Space group P1 (No. 1), 102 atoms in the conventional cell
Cell: a = 10.434 Å, b = 10.682 Å, c = 11.215 Å, α = 95.32 °, β = 90.52 °, γ = 95.42 °
Nb: neighbours 5 to 7 O at 1.78–2.41 Å, 0 to 2 Nb at 2.55–2.86 Å
O: neighbours 2 to 5 Nb at 1.78–2.41 Å
Volume 36.4 Å³ per formula unit, formation energy -2.472 eV/atom

---

### Nb2O5
Space group P1 (No. 1), 56 atoms in the conventional cell
Cell: a = 3.819 Å, b = 14.379 Å, c = 15.093 Å, α = 73.07 °, β = 82.81 °, γ = 82.45 °
Nb ×1 at 0.9245 0.2470 0.9026; neighbours 6 O at 1.75–2.44 Å
Nb ×1 at 0.7910 0.5133 0.9042; neighbours 6 O at 1.77–2.28 Å
Nb ×1 at 0.9365 0.0237 0.1005; neighbours 6 O at 1.77–2.32 Å
Nb ×1 at 0.0613 0.3297 0.6290; neighbours 6 O at 1.80–2.22 Å
Nb ×1 at 0.0191 0.6713 0.3713; neighbours 6 O at 1.80–2.22 Å
Nb ×1 at 0.0737 0.7538 0.0977; neighbours 6 O at 1.75–2.44 Å
Nb ×1 at 0.0712 0.4103 0.3658; neighbours 6 O at 1.80–2.13 Å
Nb ×1 at 0.8386 0.9405 0.3720; neighbours 6 O at 1.78–2.26 Å
Nb ×1 at 0.2100 0.4874 0.0966; neighbours 6 O at 1.77–2.28 Å
Nb ×1 at 0.0605 0.9771 0.8999; neighbours 6 O at 1.77–2.32 Å
Nb ×1 at 0.1507 0.0601 0.6284; neighbours 6 O at 1.78–2.26 Å
Nb ×1 at 0.3422 0.2160 0.0983; neighbours 6 O at 1.78–2.27 Å
Nb ×1 at 0.7468 0.8635 0.6342; neighbours 6 O at 1.77–2.28 Å
Nb ×1 at 0.2470 0.1372 0.3662; neighbours 6 O at 1.77–2.28 Å
Nb ×1 at 0.9307 0.5905 0.6348; neighbours 6 O at 1.80–2.12 Å
Nb ×1 at 0.6549 0.7848 0.9021; neighbours 6 O at 1.78–2.26 Å
O ×1 at 0.4110 0.2325 0.9434; neighbours 3 Nb at 2.00–2.27 Å
O ×1 at 0.2863 0.3443 0.0828; neighbours 2 Nb at 1.78–2.11 Å
O ×1 at 0.2063 0.0837 0.4985; neighbours 2 Nb at 1.88–1.91 Å
O ×1 at 0.2257 0.8978 0.6432; neighbours 3 Nb at 1.98–2.26 Å
O ×1 at 0.4243 0.0613 0.0873; neighbours 3 Nb at 1.98–2.26 Å
O ×1 at 0.8318 0.5593 0.7817; neighbours 2 Nb at 1.77–2.12 Å
O ×1 at 0.6917 0.8327 0.7782; neighbours 2 Nb at 1.79–2.08 Å
O ×1 at 0.8700 0.1864 0.0718; neighbours 4 Nb at 2.02–2.44 Å
O ×1 at 0.1013 0.0171 0.7771; neighbours 2 Nb at 1.77–2.14 Å
O ×1 at 0.0259 0.7349 0.2182; neighbours 2 Nb at 1.75–2.22 Å
O ×1 at 0.9782 0.2661 0.7821; neighbours 2 Nb at 1.75–2.22 Å
O ×1 at 0.1442 0.6246 0.0862; neighbours 2 Nb at 1.90–1.92 Å
O ×1 at 0.1271 0.8143 0.9286; neighbours 4 Nb at 2.02–2.44 Å
O ×1 at 0.1866 0.2626 0.3619; neighbours 2 Nb at 1.77–2.13 Å
O ×1 at 0.9832 0.0899 0.9405; neighbours 3 Nb at 1.87–2.32 Å
O ×1 at 0.0467 0.5455 0.3502; neighbours 2 Nb at 1.88–1.91 Å
O ×1 at 0.6170 0.3983 0.3556; neighbours 2 Nb at 1.80–2.06 Å
O ×1 at 0.3270 0.9792 0.3594; neighbours 3 Nb at 1.98–2.28 Å
O ×1 at 0.3033 0.1678 0.2222; neighbours 2 Nb at 1.79–2.08 Å
O ×1 at 0.1710 0.4414 0.2192; neighbours 2 Nb at 1.77–2.12 Å
O ×1 at 0.0873 0.1835 0.6328; neighbours 2 Nb at 1.78–2.08 Å
O ×1 at 0.9494 0.4554 0.6503; neighbours 2 Nb at 1.88–1.91 Å
O ×1 at 0.5268 0.3141 0.6458; neighbours 2 Nb at 1.80–2.06 Å
O ×1 at 0.7120 0.6564 0.9179; neighbours 2 Nb at 1.78–2.11 Å
O ×1 at 0.3853 0.6018 0.6456; neighbours 2 Nb at 1.80–2.06 Å
O ×1 at 0.8946 0.9835 0.2232; neighbours 2 Nb at 1.77–2.14 Å
O ×1 at 0.7276 0.4849 0.0616; neighbours 3 Nb at 1.98–2.28 Å
O ×1 at 0.9021 0.8171 0.3676; neighbours 2 Nb at 1.78–2.07 Å
O ×1 at 0.0721 0.3695 0.4991; neighbours 2 Nb at 1.87–1.93 Å
O ×1 at 0.2724 0.5158 0.9393; neighbours 3 Nb at 1.98–2.28 Å
O ×1 at 0.9443 0.6315 0.5013; neighbours 2 Nb at 1.87–1.92 Å
O ×1 at 0.7872 0.9168 0.5019; neighbours 2 Nb at 1.88–1.91 Å
O ×1 at 0.6652 0.0213 0.6410; neighbours 3 Nb at 1.98–2.28 Å
O ×1 at 0.7678 0.1028 0.3572; neighbours 3 Nb at 1.98–2.26 Å
O ×1 at 0.5726 0.9394 0.9131; neighbours 3 Nb at 1.98–2.26 Å
O ×1 at 0.5866 0.7683 0.0570; neighbours 3 Nb at 2.00–2.26 Å
O ×1 at 0.8539 0.3760 0.9144; neighbours 2 Nb at 1.90–1.92 Å
O ×1 at 0.8112 0.7380 0.6385; neighbours 2 Nb at 1.77–2.12 Å
O ×1 at 0.4856 0.6864 0.3541; neighbours 2 Nb at 1.80–2.06 Å
O ×1 at 0.0138 0.9109 0.0598; neighbours 3 Nb at 1.87–2.32 Å
Volume 97.8 Å³ per formula unit, formation energy -2.823 eV/atom

---

### NbO2
Space group Pbca (No. 61), 24 atoms in the conventional cell
Cell: a = 4.994 Å, b = 5.244 Å, c = 9.775 Å
Nb ×8 at 0.0536 0.3522 0.6420; neighbours 7 O at 2.01–2.17 Å
O ×8 at 0.3292 0.1622 0.5324; neighbours 3 Nb at 2.01–2.04 Å
O ×8 at 0.7443 0.6027 0.7147; neighbours 4 Nb at 2.10–2.17 Å
Volume 32.0 Å³ per formula unit, formation energy -2.686 eV/atom

---

### NbO2
Space group P1 (No. 1), 102 atoms in the conventional cell
Cell: a = 11.015 Å, b = 11.284 Å, c = 11.432 Å, α = 99.06 °, β = 92.83 °, γ = 91.71 °
Nb: neighbours 4 to 7 O at 1.77–2.83 Å, 0 to 3 Nb at 2.53–2.90 Å
O: neighbours 2 to 4 Nb at 1.77–2.83 Å
Volume 41.2 Å³ per formula unit, formation energy -2.478 eV/atom

---

### NbO2
Space group P1 (No. 1), 102 atoms in the conventional cell
Cell: a = 10.405 Å, b = 10.944 Å, c = 10.953 Å, α = 90.91 °, β = 93.71 °, γ = 96.16 °
Nb: neighbours 5 to 7 O at 1.78–2.86 Å, 0 to 2 Nb at 2.57–2.81 Å
O: neighbours 2 to 4 Nb at 1.78–2.86 Å
Volume 36.4 Å³ per formula unit, formation energy -2.497 eV/atom